Crystal structure (calculated, machine-learned potential, ±0.03 eV per atom)

### Rb2Mo2O7
Space group Ama2 (No. 40), 88 atoms in the conventional cell
Cell: a = 11.823 Å, b = 12.768 Å, c = 10.159 Å
Rb ×4 at 0.7500 0.7874 0.4959; neighbours 14 O at 2.93–3.69 Å
Rb ×4 at 0.7500 0.2491 0.4769; neighbours 10 O at 2.90–3.57 Å
Rb ×4 at 0.5000 0.0000 0.9979; neighbours 8 O at 2.87–3.12 Å
Rb ×4 at 0.7500 0.0178 0.2371; neighbours 7 O at 2.80–2.84 Å
Mo ×8 at 0.9863 0.2474 0.7296; neighbours 4 O at 1.74–1.87 Å
Mo ×4 at 0.7500 0.0309 0.7867; neighbours 4 O at 1.74–1.79 Å
Mo ×4 at 0.0000 0.0000 0.5605; neighbours 6 O at 1.71–2.27 Å
O ×8 at 0.1227 0.0297 0.7284; neighbours 2 Mo at 1.79–2.27 Å, 2 Rb at 3.12–3.65 Å
O ×8 at 0.5384 0.7041 0.3895; neighbours 1 Mo at 1.74 Å, 3 Rb at 2.87–3.57 Å
O ×8 at 0.1250 0.7927 0.2231; neighbours 1 Mo at 1.74 Å, 3 Rb at 2.84–3.02 Å
O ×8 at 0.3884 0.0206 0.4562; neighbours 1 Mo at 1.71 Å, 2 Rb at 2.81–2.97 Å
O ×4 at 0.2500 0.8383 0.7403; neighbours 1 Mo at 1.74 Å, 2 Rb at 2.90–3.05 Å
O ×8 at 0.4653 0.8567 0.6027; neighbours 2 Mo at 1.87–1.92 Å, 2 Rb at 3.15–3.65 Å
O ×8 at 0.8984 0.8514 0.1865; neighbours 1 Mo at 1.74 Å, 4 Rb at 2.80–3.69 Å
O ×4 at 0.2500 0.9794 0.9591; neighbours 1 Mo at 1.76 Å, 5 Rb at 2.82–3.47 Å
Volume 191.7 Å³ per formula unit, formation energy -23.79 eV per formula unit